Relaxed crystal structures (computed, ±5 kJ/mol per atom)

### LuFe2
Space group Fd-3m (No. 227), 24 atoms in the conventional cell, origin choice 2
Cell: a = 7.195 Å
Lu ×8 at 0.3750 0.8750 0.8750; neighbours 12 Fe at 2.98 Å, 4 Lu at 3.12 Å
Fe ×16 at 0.5000 0.5000 0.0000; neighbours 6 Fe at 2.54 Å, 6 Lu at 2.98 Å
Volume 46.6 Å³ per formula unit, formation energy -34 kJ/mol

---

### Lu4Fe
Space group Fd-3m (No. 227), 40 atoms in the conventional cell, origin choice 2
Cell: a = 10.276 Å
Lu ×32 at 0.2622 0.7622 0.2622; neighbours 1 Fe at 2.44 Å, 12 Lu at 3.28–3.99 Å
Fe ×8 at 0.3750 0.8750 0.8750; neighbours 4 Lu at 2.44 Å
Volume 135.6 Å³ per formula unit, formation energy 285 kJ/mol

---

### LuFe2O4
Space group Cc (No. 9), 84 atoms in the conventional cell
Cell: a = 5.935 Å, b = 10.276 Å, c = 16.820 Å, β = 96.72 °
Lu ×4 at 0.4985 0.7508 0.7487; neighbours 7 O at 2.22–3.15 Å
Lu ×4 at 0.5000 0.9173 0.2477; neighbours 7 O at 2.22–3.14 Å
Lu ×4 at 0.5002 0.5824 0.2510; neighbours 6 O at 2.22–2.24 Å
Fe ×4 at 0.6059 0.7496 0.0699; neighbours 5 O at 1.94–2.10 Å
Fe ×4 at 0.8930 0.7494 0.9288; neighbours 5 O at 1.92–2.20 Å
Fe ×4 at 0.6084 0.9167 0.5711; neighbours 5 O at 1.96–2.09 Å
Fe ×4 at 0.6065 0.5833 0.5699; neighbours 5 O at 1.94–2.11 Å
Fe ×4 at 0.8939 0.5829 0.4289; neighbours 5 O at 1.98–2.19 Å
Fe ×4 at 0.8922 0.9165 0.4286; neighbours 5 O at 1.98–2.16 Å
O ×4 at 0.4287 0.7424 0.5602; neighbours 4 Fe at 1.94–2.20 Å, 1 Lu at 3.15 Å
O ×4 at 0.0764 0.7497 0.4442; neighbours 4 Fe at 1.93–2.10 Å
O ×4 at 0.4284 0.9087 0.0596; neighbours 4 Fe at 1.94–2.19 Å, 1 Lu at 3.14 Å
O ×4 at 0.4523 0.5829 0.0580; neighbours 4 Fe at 1.94–2.16 Å
O ×4 at 0.0590 0.5890 0.9460; neighbours 4 Fe at 1.92–2.09 Å
O ×4 at 0.0595 0.9103 0.9434; neighbours 4 Fe at 1.93–2.11 Å
O ×4 at 0.3538 0.7513 0.3122; neighbours 1 Fe at 1.95 Å, 3 Lu at 2.24 Å
O ×4 at 0.1440 0.7516 0.6867; neighbours 1 Fe at 1.95 Å, 3 Lu at 2.24 Å
O ×4 at 0.8548 0.4176 0.8101; neighbours 1 Fe at 1.98 Å, 3 Lu at 2.22 Å
O ×4 at 0.8515 0.0848 0.8102; neighbours 1 Fe at 1.98 Å, 3 Lu at 2.22 Å
O ×4 at 0.6489 0.0837 0.1881; neighbours 1 Fe at 1.96 Å, 3 Lu at 2.22 Å
O ×4 at 0.6444 0.4169 0.1867; neighbours 1 Fe at 1.95 Å, 3 Lu at 2.24 Å
Volume 84.9 Å³ per formula unit, formation energy -1640 kJ/mol

---

### Lu2Fe12P7
Space group P-6 (No. 174), 21 atoms in the conventional cell
Cell: a = 8.946 Å, c = 3.614 Å
Lu ×1 at 0.3333 0.6667 0.0000; neighbours 6 P at 2.82 Å, 12 Fe at 2.97–3.15 Å, 2 Lu at 3.61 Å
Lu ×1 at 0.0000 0.0000 0.5000; neighbours 6 P at 2.79 Å, 12 Fe at 2.95–3.49 Å, 2 Lu at 3.61 Å
Fe ×3 at 0.0380 0.2775 0.0000; neighbours 4 P at 2.22–2.30 Å, 5 Fe at 2.45–2.76 Å, 3 Lu at 2.95–3.15 Å
Fe ×3 at 0.5482 0.0584 0.0000; neighbours 4 P at 2.14–2.27 Å, 7 Fe at 2.45–2.67 Å, 1 Lu at 3.04 Å
Fe ×3 at 0.6186 0.8989 0.5000; neighbours 4 P at 2.24–2.28 Å, 5 Fe at 2.57–2.62 Å, 3 Lu at 2.97–3.06 Å
Fe ×3 at 0.7873 0.2373 0.5000; neighbours 5 P at 2.30–2.53 Å, 9 Fe at 2.62–2.91 Å, 1 Lu at 3.49 Å
P ×3 at 0.7829 0.0365 0.0000; neighbours 7 Fe at 2.20–2.53 Å, 2 Lu at 2.79 Å
P ×3 at 0.3791 0.9278 0.5000; neighbours 7 Fe at 2.24–2.30 Å, 2 Lu at 2.82 Å
P ×1 at 0.6667 0.3333 0.0000; neighbours 9 Fe at 2.14–2.47 Å
Volume 250.5 Å³ per formula unit, formation energy -1370 kJ/mol